# Crystal structure (calculated, from a machine-learned potential, ±3 kJ/mol per atom)

### LiFeSi2O6
Space group P1 (No. 1), 20 atoms in the conventional cell
Cell: a = 5.052 Å, b = 7.716 Å, c = 8.814 Å, α = 66.14 °, β = 89.99 °, γ = 89.87 °
Li ×1 at 0.6466 0.1189 0.7068
Li ×1 at 0.1430 0.9521 0.2727
Fe ×1 at 0.1313 0.9327 0.6252
Fe ×1 at 0.6563 0.9097 0.1025
Si ×1 at 0.1679 0.4971 0.9028
Si ×1 at 0.1555 0.1047 0.8932
Si ×1 at 0.6309 0.0744 0.3828
Si ×1 at 0.6737 0.4823 0.1140
O ×1 at 0.4489 0.5323 0.9723
O ×1 at 0.0733 0.6845 0.7511
O ×1 at 0.2056 0.3279 0.8403
O ×1 at 0.8414 0.0567 0.9057
O ×1 at 0.3434 0.9754 0.4389
O ×1 at 0.2893 0.0545 0.7485
O ×1 at 0.7798 0.9770 0.2736
O ×1 at 0.8034 0.0514 0.5449
O ×1 at 0.7133 0.6589 0.1630
O ×1 at 0.2974 0.9833 0.0708
O ×1 at 0.5811 0.2976 0.2737
O ×1 at 0.9492 0.4277 0.0497
Volume 157.1 Å³ per formula unit, formation energy -2558 kJ/mol

# Crystal structures (±5 kJ/mol per atom)

### NTeO4
Space group P-1 (No. 2), 12 atoms in the conventional cell
Cell: a = 5.177 Å, b = 5.182 Å, c = 7.878 Å, α = 96.54 °, β = 99.08 °, γ = 119.86 °
Te ×2 at 0.8329 0.6669 0.5000; neighbours 6 O at 1.94 Å
N ×2 at 0.3769 0.7237 0.0358; neighbours 1 O at 1.14 Å
O ×2 at 0.9449 0.4386 0.6429; neighbours 2 Te at 1.95 Å
O ×2 at 0.5610 0.6748 0.6420; neighbours 2 Te at 1.94 Å
O ×2 at 0.1811 0.0548 0.6420; neighbours 2 Te at 1.94 Å
O ×2 at 0.7503 0.1497 0.9601; neighbours 1 N at 1.14 Å
Volume 88.2 Å³ per formula unit, formation energy -277 kJ/mol

### BaLa2Mn3O9
Space group P-3c1 (No. 165), 30 atoms in the conventional cell
Cell: a = 5.518 Å, c = 13.368 Å
Ba ×2 at 0.0000 0.0000 0.7500; neighbours 12 O at 2.66–2.86 Å
La ×4 at 0.6667 0.3333 0.4164; neighbours 12 O at 2.52–3.01 Å
Mn ×4 at 0.3333 0.6667 0.8332; neighbours 6 O at 1.95–1.97 Å
Mn ×2 at 0.0000 0.0000 0.5000; neighbours 6 O at 1.95 Å
O ×12 at 0.7848 0.1263 0.5779; neighbours 2 Mn at 1.95–1.97 Å, 3 La at 2.52–3.01 Å, 1 Ba at 2.83 Å
O ×6 at 0.0000 0.5179 0.2500; neighbours 2 Mn at 1.95 Å, 2 Ba at 2.66–2.86 Å, 2 La at 2.74 Å
Volume 176.3 Å³ per formula unit, formation energy -4125 kJ/mol

### Ba4Cr13O28
Space group P1 (No. 1), 45 atoms in the conventional cell
Cell: a = 5.730 Å, b = 9.678 Å, c = 9.957 Å, α = 110.32 °, β = 90.03 °, γ = 90.21 °
Ba ×1 at 0.4996 0.1252 0.2062; neighbours 12 O at 2.70–2.94 Å
Ba ×1 at 0.9988 0.1344 0.7134; neighbours 12 O at 2.74–3.02 Å
Ba ×1 at 0.5012 0.8668 0.7784; neighbours 12 O at 2.73–3.03 Å
Ba ×1 at 0.9967 0.8695 0.2961; neighbours 12 O at 2.74–3.01 Å
Cr ×1 at 0.9937 0.7453 0.5668; neighbours 6 O at 1.65–2.20 Å
Cr ×1 at 0.4967 0.7243 0.0849; neighbours 6 O at 1.70–2.11 Å
Cr ×1 at 0.0023 0.2805 0.4281; neighbours 6 O at 1.93–2.05 Å
Cr ×1 at 0.5014 0.2807 0.9271; neighbours 6 O at 1.93–2.06 Å
Cr ×1 at 0.7414 0.5038 0.2561; neighbours 6 O at 1.88–1.99 Å
Cr ×1 at 0.2541 0.4978 0.7516; neighbours 6 O at 1.95–1.97 Å
Cr ×1 at 0.4960 0.5097 0.5043; neighbours 6 O at 1.82–2.01 Å
Cr ×1 at 0.9998 0.4996 0.0010; neighbours 6 O at 1.95–1.99 Å
Cr ×1 at 0.7501 0.4984 0.7499; neighbours 6 O at 1.95–1.97 Å
Cr ×1 at 0.2550 0.5049 0.2554; neighbours 6 O at 1.90–1.99 Å
Cr ×1 at 0.0011 0.8132 0.9349; neighbours 4 O at 1.72–1.83 Å
Cr ×1 at 0.4990 0.1783 0.5587; neighbours 4 O at 1.74–1.85 Å
Cr ×1 at 0.9999 0.1875 0.0635; neighbours 4 O at 1.74–1.84 Å
O ×1 at 0.2397 0.1382 0.4605; neighbours 2 Cr at 1.75–2.04 Å, 3 Ba at 2.88–2.90 Å
O ×1 at 0.7436 0.1427 0.9628; neighbours 2 Cr at 1.74–2.04 Å, 3 Ba at 2.85–3.00 Å
O ×1 at 0.7563 0.1406 0.4594; neighbours 2 Cr at 1.74–2.05 Å, 3 Ba at 2.88–2.91 Å
O ×1 at 0.2569 0.1440 0.9645; neighbours 2 Cr at 1.74–2.04 Å, 3 Ba at 2.84–3.03 Å
O ×1 at 0.9998 0.1440 0.2192; neighbours 2 Cr at 1.74–2.04 Å, 3 Ba at 2.87–3.01 Å
O ×1 at 0.4984 0.1397 0.7178; neighbours 2 Cr at 1.75–2.06 Å, 3 Ba at 2.86–2.91 Å
O ×1 at 0.7736 0.8499 0.5490; neighbours 1 Cr at 1.67 Å, 3 Ba at 2.73–2.96 Å
O ×1 at 0.2556 0.8584 0.0326; neighbours 2 Cr at 1.72–2.08 Å, 3 Ba at 2.91–2.98 Å
O ×1 at 0.2215 0.8424 0.5496; neighbours 1 Cr at 1.65 Å, 3 Ba at 2.73–3.02 Å
O ×1 at 0.7488 0.8571 0.0330; neighbours 2 Cr at 1.72–2.11 Å, 3 Ba at 2.93 Å
O ×1 at 0.9981 0.8588 0.7803; neighbours 2 Cr at 1.74–2.03 Å, 3 Ba at 2.85–2.96 Å
O ×1 at 0.5037 0.8632 0.2457; neighbours 1 Cr at 1.70 Å, 3 Ba at 2.70–2.95 Å
O ×1 at 0.2625 0.6109 0.6210; neighbours 3 Cr at 1.82–2.20 Å, 1 Ba at 2.78 Å
O ×1 at 0.7519 0.6169 0.1303; neighbours 3 Cr at 1.93–1.99 Å, 1 Ba at 2.80 Å
O ×1 at 0.7444 0.6126 0.6200; neighbours 3 Cr at 1.88–2.10 Å, 1 Ba at 2.80 Å
O ×1 at 0.2449 0.6209 0.1271; neighbours 3 Cr at 1.88–1.97 Å, 1 Ba at 2.80 Å
O ×1 at 0.9900 0.6208 0.3677; neighbours 3 Cr at 1.91–1.99 Å, 1 Ba at 2.74 Å
O ×1 at 0.5028 0.6204 0.8707; neighbours 3 Cr at 1.96–2.02 Å, 1 Ba at 2.84 Å
O ×1 at 0.7413 0.3879 0.3743; neighbours 3 Cr at 1.89–2.00 Å, 1 Ba at 2.86 Å
O ×1 at 0.2412 0.3807 0.8762; neighbours 3 Cr at 1.94 Å, 1 Ba at 2.74 Å
O ×1 at 0.2669 0.3828 0.3772; neighbours 3 Cr at 1.93–1.97 Å, 1 Ba at 2.82 Å
O ×1 at 0.7597 0.3804 0.8745; neighbours 3 Cr at 1.93–1.96 Å, 1 Ba at 2.74 Å
O ×1 at 0.0016 0.3789 0.6336; neighbours 3 Cr at 1.93–1.96 Å, 1 Ba at 2.75 Å
O ×1 at 0.5070 0.3874 0.1367; neighbours 3 Cr at 1.88–1.98 Å, 1 Ba at 2.85 Å
O ×1 at 0.5014 0.6127 0.3748; neighbours 3 Cr at 1.88–1.90 Å
O ×1 at 0.0020 0.6119 0.8709; neighbours 4 Cr at 1.83–1.96 Å
O ×1 at 0.5008 0.3824 0.6269; neighbours 4 Cr at 1.85–2.01 Å
O ×1 at 0.9984 0.3897 0.1328; neighbours 4 Cr at 1.84–1.99 Å
Volume 517.8 Å³ per formula unit, formation energy -10220 kJ/mol

### LiY2Co
Space group P4/mmm (No. 123), 4 atoms in the conventional cell
Cell: a = 4.898 Å, c = 3.497 Å
Li ×1 at 0.5000 0.5000 0.0000; neighbours 8 Y at 3.01 Å
Y ×2 at 0.0000 0.5000 0.5000; neighbours 4 Li at 3.01 Å, 4 Co at 3.01 Å, 6 Y at 3.46–3.50 Å
Co ×1 at 0.0000 0.0000 0.0000; neighbours 8 Y at 3.01 Å
Volume 83.9 Å³ per formula unit, formation energy 0 kJ/mol

### SrCoN2
Space group P2_1/c (No. 14), 16 atoms in the conventional cell
Cell: a = 5.936 Å, b = 7.995 Å, c = 5.314 Å, β = 116.08 °
Sr ×4 at 0.8272 0.0982 0.6664; neighbours 7 N at 2.55–3.32 Å
Co ×4 at 0.5879 0.6336 0.4847; neighbours 4 N at 1.76–1.88 Å, 1 Co at 2.41 Å
N ×4 at 0.7485 0.0691 0.1426; neighbours 2 Co at 1.88 Å, 4 Sr at 2.62–2.78 Å
N ×4 at 0.6531 0.6887 0.1994; neighbours 2 Co at 1.76–1.78 Å, 3 Sr at 2.55–3.32 Å
Volume 56.6 Å³ per formula unit, formation energy -93 kJ/mol

### Li2CoMnO4
Space group P-1 (No. 2), 16 atoms in the conventional cell
Cell: a = 4.914 Å, b = 4.978 Å, c = 5.799 Å, α = 91.72 °, β = 92.28 °, γ = 107.83 °
Li ×2 at 0.7595 0.5011 0.1202; neighbours 6 O at 2.02–2.12 Å
Li ×2 at 0.2676 0.5072 0.3558; neighbours 6 O at 2.02–2.44 Å
Mn ×2 at 0.7529 0.0086 0.3696; neighbours 6 O at 1.91–2.22 Å
Co ×2 at 0.7468 0.9944 0.8791; neighbours 6 O at 1.89–1.96 Å
O ×2 at 0.9911 0.7656 0.8916; neighbours 2 Co at 1.89–1.92 Å, 3 Li at 2.02–2.07 Å, 1 Mn at 2.13 Å
O ×2 at 0.5164 0.7868 0.1174; neighbours 1 Mn at 1.92 Å, 2 Co at 1.93 Å, 3 Li at 2.08–2.13 Å
O ×2 at 0.0244 0.7902 0.3620; neighbours 2 Mn at 1.93–1.96 Å, 1 Co at 1.96 Å, 3 Li at 2.08–2.44 Å
O ×2 at 0.4917 0.7578 0.6383; neighbours 2 Mn at 1.91–2.22 Å, 1 Co at 1.94 Å, 3 Li at 2.02–2.10 Å
Volume 67.4 Å³ per formula unit, formation energy -1507 kJ/mol